# Polymorphs of MgZn2Mn4O8 (computed, ±7 meV/atom)

A) P1, 162.7 Å³ per formula unit, relative energy 15 meV/atom
   Mg: 6 O at 2.02–2.23 Å
   Mn: 4 to 6 O at 1.90–2.49 Å
   Zn: 4 to 5 O at 1.94–2.32 Å
   O: 2 to 4 Mn at 1.90–2.49 Å, 0 to 1 Mg at 2.02–2.23 Å, 0 to 2 Zn at 1.94–2.32 Å
B) P1, 178.4 Å³ per formula unit, relative energy 19 meV/atom
   Mg: 4 O at 1.91–1.97 Å
   Mn: 4 to 6 O at 1.88–2.35 Å
   Zn: 4 to 5 O at 1.98–2.31 Å
   O: 0 to 2 Zn at 1.98–2.31 Å, 1 to 3 Mn at 1.88–2.35 Å, 0 to 2 Mg at 1.91–1.97 Å
C) C2, 166.2 Å³ per formula unit, relative energy 122 meV/atom
   Mg: 4 O at 1.91–2.04 Å
   Mn: 5 to 6 O at 1.92–2.36 Å, 0 to 1 Mn at 2.61 Å
   Zn: 4 O at 1.91–2.16 Å
   O: 1 Zn at 1.91–2.16 Å, 2 to 3 Mn at 1.92–2.36 Å, 0 to 1 Mg at 1.91–2.04 Å
D) Imm2, 164.1 Å³ per formula unit, relative energy 136 meV/atom
   Mg: 4 O at 1.89–2.05 Å
   Mn: 5 to 6 O at 1.91–2.45 Å, 0 to 1 Mn at 2.79 Å
   Zn: 6 O at 2.06–2.30 Å
   O: 2 to 3 Mn at 1.91–2.45 Å, 1 to 2 Zn at 2.06–2.30 Å, 0 to 1 Mg at 1.89–2.05 Å
E) P-1, 155.9 Å³ per formula unit, relative energy 0 meV/atom
   Mg: 6 O at 2.07–2.16 Å
   Mn: 6 O at 1.93–2.29 Å
   Zn: 6 O at 2.06–2.22 Å
   O: 2 to 4 Mn at 1.93–2.29 Å, 1 to 2 Zn at 2.06–2.22 Å, 0 to 1 Mg at 2.07–2.16 Å
F) P1, 190.5 Å³ per formula unit, relative energy 77 meV/atom
   Mg: 4 O at 1.94 Å
   Mn: 5 O at 1.89–2.58 Å
   Zn: 4 O at 1.89–2.19 Å
   O: 0 to 2 Mg at 1.94 Å, 1 to 3 Mn at 1.89–2.58 Å, 0 to 3 Zn at 1.89–2.19 Å

* * *

# Polymorphs of ZnMn2O5 (±5 kJ/mol)

a) P1, 88.8 Å³ per formula unit, relative energy 0.0 kJ/mol; a = 3.519 Å, b = 4.445 Å, c = 11.393 Å, α = 91.8 °, β = 92.9 °, γ = 93.6 °
   Mn: 5 O at 1.71–1.98 Å
   Zn: 3 to 4 O at 1.97–2.29 Å
   O: 1 to 3 Mn at 1.71–1.98 Å, 0 to 2 Zn at 1.97–2.29 Å
b) Cmcm, 97.1 Å³ per formula unit, relative energy 0.5 kJ/mol; a = 3.617 Å, b = 9.504 Å, c = 11.295 Å
   Mn: 5 O at 1.68–1.95 Å
   Zn: 4 O at 1.93–2.10 Å
   O: 1 to 3 Mn at 1.68–1.95 Å, 0 to 2 Zn at 1.93–2.10 Å

* * *

# Polymorphs of Zn3Mn2Si3O12 (±3 kcal/mol)

A) I4_1/acd, 196.2 Å³ per formula unit, energy above the lowest 4.3 kcal/mol; a = 11.731 Å, c = 11.403 Å
   Mn: 6 O at 1.88–2.09 Å
   Zn: 4 to 8 O at 2.17–2.31 Å
   Si: 4 O at 1.63 Å
   O: 1 Si at 1.63 Å, 1 Mn at 1.88–2.09 Å, 1 to 2 Zn at 2.17–2.31 Å
B) C2/c, 198.1 Å³ per formula unit, energy above the lowest 0.0 kcal/mol; a = 11.752 Å, b = 16.236 Å, c = 10.041 Å, β = 124.2 °
   Mn: 6 O at 1.87–2.19 Å
   Zn: 4 to 6 O at 2.05–2.33 Å
   Si: 4 O at 1.62–1.66 Å
   O: 1 Si at 1.62–1.66 Å, 1 Mn at 1.87–2.19 Å, 0 to 2 Zn at 2.05–2.33 Å